## Crystal structures (computed, from a machine-learned potential, ±0.7 kcal/mol per atom)

### Tm15S22
Space group C2/m (No. 12), 74 atoms in the conventional cell
Cell: a = 38.431 Å, b = 3.847 Å, c = 11.125 Å, β = 91.44 °
Tm ×4 at 0.2661 0.5000 0.8532; neighbours 6 S at 2.61–2.73 Å
Tm ×4 at 0.0697 0.5000 0.8561; neighbours 6 S at 2.60–2.73 Å
Tm ×4 at 0.1055 0.5000 0.5100; neighbours 8 S at 2.76–2.95 Å
Tm ×4 at 0.4607 0.5000 0.7725; neighbours 6 S at 2.57–2.75 Å
Tm ×4 at 0.1320 0.0000 0.1553; neighbours 8 S at 2.76–3.32 Å
Tm ×4 at 0.2986 0.0000 0.5558; neighbours 7 S at 2.65–2.86 Å
Tm ×4 at 0.3419 0.5000 0.1948; neighbours 6 S at 2.61–2.75 Å
Tm ×2 at 0.5000 0.0000 0.5000; neighbours 6 S at 2.69–2.70 Å
S ×4 at 0.0899 0.5000 0.2545; neighbours 5 Tm at 2.75–2.89 Å
S ×4 at 0.4437 0.5000 0.9946; neighbours 4 Tm at 2.57–3.32 Å
S ×4 at 0.0484 0.0000 0.4691; neighbours 5 Tm at 2.70–2.95 Å
S ×4 at 0.2789 0.5000 0.0940; neighbours 4 Tm at 2.64–2.71 Å
S ×4 at 0.3143 0.0000 0.8066; neighbours 5 Tm at 2.73–2.84 Å
S ×4 at 0.3328 0.0000 0.3501; neighbours 4 Tm at 2.61–2.80 Å
S ×4 at 0.0072 0.5000 0.7411; neighbours 4 Tm at 2.66–2.69 Å
S ×4 at 0.2446 0.0000 0.3796; neighbours 4 Tm at 2.61–2.82 Å
S ×4 at 0.3654 0.0000 0.0396; neighbours 5 Tm at 2.72–2.90 Å
S ×4 at 0.1471 0.0000 0.4073; neighbours 5 Tm at 2.76–2.86 Å
S ×4 at 0.4063 0.5000 0.2950; neighbours 5 Tm at 2.69–2.94 Å
Volume 822.2 Å³ per formula unit, formation energy -2014 kcal/mol

### Tm10S19
Space group P4_2/n (No. 86), 58 atoms in the conventional cell, origin choice 2
Cell: a = 8.517 Å, c = 15.456 Å
Tm ×4 at 0.2500 0.7500 0.3852; neighbours 9 S at 2.76–2.88 Å
Tm ×8 at 0.0552 0.1446 0.3960; neighbours 8 S at 2.72–2.93 Å
Tm ×8 at 0.8490 0.5398 0.3776; neighbours 9 S at 2.76–3.00 Å
S ×8 at 0.0720 0.6200 0.2508; neighbours 1 S at 2.15 Å, 4 Tm at 2.78–2.94 Å
S ×8 at 0.3057 0.5250 0.2499; neighbours 1 S at 2.15 Å, 4 Tm at 2.73–3.00 Å
S ×8 at 0.3512 0.0538 0.4389; neighbours 5 Tm at 2.72–2.85 Å
S ×8 at 0.5483 0.6515 0.4278; neighbours 5 Tm at 2.72–2.88 Å
S ×4 at 0.7500 0.2500 0.4352; neighbours 5 Tm at 2.76–2.82 Å
S ×2 at 0.7500 0.7500 0.2500; neighbours 4 Tm at 2.79 Å
Volume 560.7 Å³ per formula unit, formation energy -1371 kcal/mol